Lowest-energy products of mixtures of solids, 0 K (computed, from a machine-learned potential)

3 ZnCl2 + 2 Nd -> 3 Zn + 2 NdCl3   -8.45 ± 0.2 eV
Ta3N5 + 3 Li3N -> 2 Li4TaN3 + LiTaN2   -6.26 ± 0.7 eV
ScF3 + Pd: no products of lower energy found
BiCl3 + 3 TlCl -> Tl3BiCl6   -0.37 ± 0.07 eV